## Relaxed crystal structures (computed, ±0.05 eV per atom)

### YNb3P6O24
Space group P3 (No. 143), 102 atoms in the conventional cell
Cell: a = 8.698 Å, c = 22.549 Å
Y ×1 at 0.3333 0.6667 0.3644; neighbours 6 O at 2.20 Å
Y ×1 at 0.0000 0.0000 0.6974; neighbours 6 O at 2.20 Å
Y ×1 at 0.0000 0.0000 0.1923; neighbours 6 O at 2.16–2.23 Å
Nb ×1 at 0.3333 0.6667 0.8610; neighbours 6 O at 1.93–1.96 Å
Nb ×1 at 0.3333 0.6667 0.6422; neighbours 6 O at 1.91–2.01 Å
Nb ×1 at 0.3333 0.6667 0.1472; neighbours 6 O at 1.91–2.04 Å
Nb ×1 at 0.0000 0.0000 0.9749; neighbours 6 O at 1.94–1.99 Å
Nb ×1 at 0.0000 0.0000 0.4777; neighbours 6 O at 1.90–2.02 Å
Nb ×1 at 0.6667 0.3333 0.0202; neighbours 6 O at 1.90–2.01 Å
Nb ×1 at 0.6667 0.3333 0.5277; neighbours 6 O at 1.92–1.96 Å
Nb ×1 at 0.6667 0.3333 0.3114; neighbours 6 O at 1.91–2.03 Å
Nb ×1 at 0.6667 0.3333 0.8044; neighbours 6 O at 1.90–2.01 Å
P ×3 at 0.6068 0.6489 0.2517; neighbours 4 O at 1.48–1.59 Å
P ×3 at 0.5960 0.9442 0.7518; neighbours 4 O at 1.48–1.55 Å
P ×3 at 0.2874 0.0028 0.5859; neighbours 4 O at 1.49–1.57 Å
P ×3 at 0.2827 0.2907 0.0784; neighbours 4 O at 1.47–1.57 Å
P ×3 at 0.9467 0.3253 0.9129; neighbours 4 O at 1.51–1.54 Å
P ×3 at 0.9247 0.6143 0.4192; neighbours 4 O at 1.48–1.55 Å
O ×3 at 0.5457 0.7170 0.3012; neighbours 1 P at 1.48 Å, 1 Y at 2.20 Å
O ×3 at 0.4945 0.8557 0.8092; neighbours 1 P at 1.54 Å, 1 Nb at 1.93 Å
O ×3 at 0.1308 0.6040 0.6983; neighbours 1 P at 1.52 Å, 1 Nb at 2.01 Å
O ×3 at 0.1316 0.5131 0.1946; neighbours 1 P at 1.59 Å, 1 Nb at 1.91 Å
O ×3 at 0.2268 0.0601 0.6387; neighbours 1 P at 1.49 Å, 1 Y at 2.21 Å
O ×3 at 0.2171 0.1670 0.1288; neighbours 1 P at 1.47 Å, 1 Y at 2.23 Å
O ×3 at 0.7963 0.9599 0.0222; neighbours 1 P at 1.57 Å, 1 Nb at 1.94 Å
O ×3 at 0.8032 0.8249 0.5307; neighbours 1 P at 1.53 Å, 1 Nb at 2.02 Å
O ×3 at 0.8615 0.3597 0.9659; neighbours 1 P at 1.51 Å, 1 Nb at 2.01 Å
O ×3 at 0.8284 0.5235 0.4771; neighbours 1 P at 1.54 Å, 1 Nb at 1.92 Å
O ×3 at 0.4588 0.2526 0.3676; neighbours 1 P at 1.53 Å, 1 Nb at 2.03 Å
O ×3 at 0.4698 0.1585 0.8571; neighbours 1 P at 1.53 Å, 1 Nb at 2.01 Å
O ×3 at 0.4012 0.4871 0.4123; neighbours 1 P at 1.48 Å, 1 Y at 2.21 Å
O ×3 at 0.3386 0.8600 0.9077; neighbours 1 P at 1.54 Å, 1 Nb at 1.96 Å
O ×3 at 0.2786 0.8206 0.5976; neighbours 1 P at 1.57 Å, 1 Nb at 1.91 Å
O ×3 at 0.2968 0.4694 0.0898; neighbours 1 P at 1.52 Å, 1 Nb at 2.04 Å
O ×3 at 0.0704 0.8287 0.7487; neighbours 1 P at 1.48 Å, 1 Y at 2.20 Å
O ×3 at 0.9692 0.2036 0.2359; neighbours 1 P at 1.48 Å, 1 Y at 2.16 Å
O ×3 at 0.9526 0.1543 0.9219; neighbours 1 P at 1.53 Å, 1 Nb at 1.99 Å
O ×3 at 0.9747 0.8105 0.4286; neighbours 1 P at 1.55 Å, 1 Nb at 1.90 Å
O ×3 at 0.6765 0.1481 0.0612; neighbours 1 P at 1.57 Å, 1 Nb at 1.90 Å
O ×3 at 0.6505 0.5155 0.5739; neighbours 1 P at 1.54 Å, 1 Nb at 1.96 Å
O ×3 at 0.5789 0.4600 0.2666; neighbours 1 P at 1.57 Å, 1 Nb at 1.91 Å
O ×3 at 0.6424 0.1409 0.7575; neighbours 1 P at 1.55 Å, 1 Nb at 1.90 Å
Volume 492.5 Å³ per formula unit, formation energy −93.91 eV per formula unit

### K4Tc2H6C8O21
Space group P-1 (No. 2), 82 atoms in the conventional cell
Cell: a = 9.199 Å, b = 10.035 Å, c = 12.412 Å, α = 83.52 °, β = 88.49 °, γ = 72.65 °
K ×2 at 0.8619 0.7458 0.0724; neighbours 7 O at 2.64–3.38 Å
K ×2 at 0.6284 0.5956 0.6311; neighbours 6 O at 2.54–3.13 Å
K ×2 at 0.3994 0.6326 0.0949; neighbours 7 O at 2.61–3.23 Å
K ×2 at 0.2408 0.9948 0.6260; neighbours 10 O at 2.66–3.39 Å
Tc ×2 at 0.7133 0.9550 0.7391; neighbours 6 O at 1.90–2.04 Å, 1 Tc at 2.42 Å
Tc ×2 at 0.9546 0.7773 0.7231; neighbours 6 O at 1.70–2.12 Å, 1 Tc at 2.42 Å
H ×2 at 0.9078 0.3256 0.7062; neighbours 1 O at 0.97 Å
H ×2 at 0.9575 0.4448 0.7419; neighbours 1 O at 0.97 Å
H ×2 at 0.7892 0.6517 0.4179; neighbours 1 O at 0.97 Å
H ×2 at 0.7299 0.6878 0.3047; neighbours 1 O at 0.97 Å
H ×2 at 0.9887 0.0108 0.0276
H ×2 at 0.9408 0.0378 0.6996; neighbours 1 O at 0.98 Å
C ×2 at 0.5961 0.2501 0.6784; neighbours 2 O at 1.22–1.29 Å, 1 C at 1.54 Å
C ×2 at 0.6295 0.1821 0.5717; neighbours 2 O at 1.22–1.30 Å, 1 C at 1.54 Å
C ×2 at 0.4344 0.9500 0.8367; neighbours 2 O at 1.22–1.30 Å, 1 C at 1.54 Å
C ×2 at 0.5579 0.8815 0.9247; neighbours 2 O at 1.21–1.31 Å, 1 C at 1.54 Å
C ×2 at 0.2933 0.6586 0.7843; neighbours 2 O at 1.23–1.30 Å, 1 C at 1.55 Å
C ×2 at 0.2613 0.5306 0.8510; neighbours 2 O at 1.25 Å, 1 C at 1.55 Å
C ×2 at 0.0455 0.7742 0.4969; neighbours 2 O at 1.23–1.28 Å, 1 C at 1.55 Å
C ×2 at 0.0767 0.6198 0.5466; neighbours 2 O at 1.22–1.29 Å, 1 C at 1.55 Å
O ×2 at 0.6317 0.1616 0.7647; neighbours 1 C at 1.29 Å, 1 Tc at 2.04 Å, 1 K at 2.80 Å
O ×2 at 0.6921 0.0471 0.5850; neighbours 1 C at 1.30 Å, 1 Tc at 2.02 Å, 1 K at 2.72 Å
O ×2 at 0.4905 0.9661 0.7404; neighbours 1 C at 1.30 Å, 1 Tc at 2.02 Å, 1 K at 2.66 Å
O ×2 at 0.6949 0.8822 0.8939; neighbours 1 C at 1.31 Å, 1 Tc at 2.00 Å, 1 K at 2.72 Å
O ×2 at 0.1872 0.7524 0.7260; neighbours 1 C at 1.30 Å, 1 Tc at 2.08 Å, 1 K at 2.78 Å
O ×2 at 0.9728 0.7023 0.8539; neighbours 1 Tc at 1.70 Å, 1 K at 2.91 Å
O ×2 at 0.9922 0.8634 0.5645; neighbours 1 C at 1.28 Å, 1 Tc at 2.12 Å, 2 K at 3.11–3.15 Å
O ×2 at 0.0139 0.6058 0.6399; neighbours 1 C at 1.29 Å, 1 Tc at 2.03 Å
O ×2 at 0.7565 0.7742 0.6904; neighbours 2 Tc at 1.89–1.90 Å, 1 K at 2.60 Å
O ×2 at 0.9223 0.9759 0.7623; neighbours 1 H at 0.98 Å, 2 Tc at 2.03 Å, 1 K at 3.39 Å
O ×2 at 0.5447 0.3765 0.6788; neighbours 1 C at 1.22 Å, 2 K at 2.54–2.86 Å
O ×2 at 0.6034 0.2509 0.4835; neighbours 1 C at 1.22 Å, 2 K at 2.58–2.92 Å
O ×2 at 0.2993 0.9853 0.8575; neighbours 1 C at 1.22 Å, 2 K at 2.88–2.92 Å
O ×2 at 0.5290 0.8328 0.0137; neighbours 1 C at 1.21 Å, 2 K at 2.72–3.01 Å
O ×2 at 0.4243 0.6656 0.7877; neighbours 1 C at 1.23 Å, 2 K at 2.67–3.15 Å
O ×2 at 0.2230 0.4460 0.7998; neighbours 1 C at 1.25 Å, 1 K at 2.64 Å
O ×2 at 0.0663 0.8029 0.3995; neighbours 1 C at 1.23 Å, 1 K at 2.95 Å
O ×2 at 0.1504 0.5237 0.4975; neighbours 1 C at 1.22 Å, 1 K at 2.63 Å
O ×2 at 0.8985 0.3819 0.7662; neighbours 2 H at 0.97 Å, 3 K at 2.91–3.23 Å
O ×2 at 0.7113 0.4817 0.0495; neighbours 1 C at 1.25 Å, 3 K at 2.61–3.38 Å
O ×2 at 0.7436 0.7334 0.3670; neighbours 2 H at 0.97 Å, 1 K at 2.78 Å
Volume 543.3 Å³ per formula unit, formation energy −56.05 eV per formula unit